# Relaxed crystal structures (computed, from a machine-learned potential, ±1.2 kcal/mol per atom)

YAg3
Space group Fm-3m (No. 225), 16 atoms in the conventional cell
Cell: a = 6.815 Å
Y ×4; neighbours 14 Ag at 2.95–3.41 Å
Ag ×8; neighbours 10 Ag at 2.95–3.41 Å, 4 Y at 2.95 Å
Ag ×4; neighbours 8 Ag at 2.95 Å, 6 Y at 3.41 Å
Volume 79.1 Å³ per formula unit, formation energy -17 kcal/mol

Y14Ag51
Space group P-6 (No. 174), 65 atoms in the conventional cell
Cell: a = 12.547 Å, c = 9.243 Å
Y ×3; neighbours 14 Ag at 3.07–3.39 Å, 3 Y at 3.97–4.27 Å
Y ×3; neighbours 14 Ag at 3.05–3.27 Å, 3 Y at 3.97–4.20 Å
Y ×3; neighbours 15 Ag at 3.07–4.13 Å, 2 Y at 4.33–4.42 Å
Y ×3; neighbours 16 Ag at 2.96–4.15 Å, 2 Y at 4.33–4.42 Å
Y ×2; neighbours 15 Ag at 3.01–3.26 Å, 1 Y at 3.56 Å
Ag ×6; neighbours 8 Ag at 2.75–3.55 Å, 4 Y at 3.15–3.25 Å
Ag ×6; neighbours 8 Ag at 2.76–3.60 Å, 4 Y at 3.11–3.27 Å
Ag ×3; neighbours 8 Ag at 2.68–2.89 Å, 4 Y at 3.20–3.23 Å
Ag ×3; neighbours 8 Ag at 2.68–2.91 Å, 4 Y at 3.14–3.25 Å
Ag ×1; neighbours 8 Ag at 2.77–2.88 Å, 3 Y at 3.09 Å
Ag ×1; neighbours 8 Ag at 2.77–2.85 Å, 3 Y at 3.24 Å
Ag ×6; neighbours 8 Ag at 2.76–3.60 Å, 4 Y at 3.07–3.16 Å
Ag ×6; neighbours 8 Ag at 2.77–3.55 Å, 4 Y at 3.07–3.13 Å
Ag ×6; neighbours 8 Ag at 2.76–3.00 Å, 4 Y at 3.07–3.35 Å
Ag ×6; neighbours 8 Ag at 2.75–3.07 Å, 4 Y at 3.01–3.39 Å
Ag ×2; neighbours 7 Ag at 2.77–2.87 Å, 6 Y at 3.08–4.15 Å
Ag ×2; neighbours 7 Ag at 2.77–2.90 Å, 3 Y at 3.05 Å
Ag ×3; neighbours 6 Ag at 2.75–2.93 Å, 5 Y at 2.96–4.13 Å
Volume 1260.3 Å³ per formula unit, formation energy -329 kcal/mol

YAg2
Space group I4/mmm (No. 139), 6 atoms in the conventional cell
Cell: a = 3.679 Å, c = 9.174 Å
Y ×2; neighbours 10 Ag at 3.02–3.04 Å, 4 Y at 3.68 Å
Ag ×4; neighbours 5 Ag at 2.98–3.14 Å, 5 Y at 3.02–3.04 Å
Volume 62.1 Å³ per formula unit, formation energy -21 kcal/mol

YAgZn2
Space group P4/mmm (No. 123), 4 atoms in the conventional cell
Cell: a = 4.233 Å, c = 4.404 Å
Y ×1; neighbours 4 Ag at 2.99 Å, 8 Zn at 3.05 Å, 6 Y at 4.23–4.40 Å
Zn ×2; neighbours 4 Zn at 2.99 Å, 4 Y at 3.05 Å, 4 Ag at 3.05 Å
Ag ×1; neighbours 4 Y at 2.99 Å, 8 Zn at 3.05 Å
Volume 78.9 Å³ per formula unit, formation energy -13 kcal/mol

YAg2Zn
Space group R-3m (No. 166), 12 atoms in the conventional cell
Cell: a = 4.621 Å, c = 12.676 Å
Y ×3; neighbours 8 Ag at 2.92–2.97 Å, 6 Zn at 3.40 Å, 6 Y at 4.62 Å
Zn ×3; neighbours 6 Ag at 2.79 Å, 6 Y at 3.40 Å
Ag ×6; neighbours 3 Zn at 2.79 Å, 4 Y at 2.92–2.97 Å, 3 Ag at 3.12 Å
Volume 78.1 Å³ per formula unit, formation energy -21 kcal/mol

Yb5Ag3
Space group I4/mcm (No. 140), 32 atoms in the conventional cell
Cell: a = 7.905 Å, c = 14.566 Å
Yb ×16; neighbours 5 Ag at 3.14–3.31 Å, 11 Yb at 3.54–4.26 Å
Yb ×4; neighbours 6 Ag at 3.12–3.64 Å, 8 Yb at 3.63 Å
Ag ×8; neighbours 1 Ag at 2.84 Å, 8 Yb at 3.12–3.17 Å
Ag ×4; neighbours 10 Yb at 3.31–3.64 Å
Volume 227.6 Å³ per formula unit, formation energy -42 kcal/mol

YbAg3
Space group Fm-3m (No. 225), 16 atoms in the conventional cell
Cell: a = 6.860 Å
Yb ×4; neighbours 14 Ag at 2.97–3.43 Å
Ag ×8; neighbours 10 Ag at 2.97–3.43 Å, 4 Yb at 2.97 Å
Ag ×4; neighbours 8 Ag at 2.97 Å, 6 Yb at 3.43 Å
Volume 80.7 Å³ per formula unit, formation energy -12 kcal/mol

Yb3Ag
Space group Pm-3m (No. 221), 4 atoms in the conventional cell
Cell: a = 4.922 Å
Yb ×3; neighbours 4 Ag at 3.48 Å, 8 Yb at 3.48 Å
Ag ×1; neighbours 12 Yb at 3.48 Å
Volume 119.2 Å³ per formula unit, formation energy -1 kcal/mol